Crystal structure (calculated, machine-learned potential, ±0.7 kcal/mol per atom)

CdBr2O4
Space group P1 (No. 1), 14 atoms in the conventional cell
Cell: a = 3.543 Å, b = 6.554 Å, c = 11.010 Å, α = 104.54 °, β = 92.83 °, γ = 92.99 °
Cd ×1 at 0.5563 0.3563 0.4602; neighbours 5 O at 2.15–2.46 Å
Cd ×1 at 0.4609 0.0967 0.9102; neighbours 5 O at 2.21–2.32 Å
Br ×1 at 0.0972 0.4043 0.1846; neighbours 2 O at 1.73–1.75 Å
Br ×1 at 0.9994 0.6272 0.7918; neighbours 1 O at 1.86 Å
Br ×1 at 0.4605 0.8030 0.3765; neighbours 1 O at 1.81 Å
Br ×1 at 0.0071 0.0770 0.6474; neighbours 2 O at 1.75 Å
O ×1 at 0.6692 0.6923 0.4972; neighbours 1 Br at 1.81 Å, 1 Cd at 2.15 Å
O ×1 at 0.0509 0.2250 0.5354; neighbours 1 Br at 1.76 Å, 2 Cd at 2.21–2.23 Å
O ×1 at 0.9871 0.2073 0.0457; neighbours 1 Br at 1.75 Å, 2 Cd at 2.30–2.32 Å
O ×1 at 0.5948 0.6897 0.0565; neighbours 1 O at 1.21 Å
O ×1 at 0.4434 0.8539 0.0886; neighbours 1 O at 1.21 Å
O ×1 at 0.2055 0.2691 0.7788; neighbours 1 Br at 1.75 Å, 1 Cd at 2.23 Å
O ×1 at 0.0472 0.2859 0.3073; neighbours 1 Br at 1.73 Å, 2 Cd at 2.35–2.46 Å
O ×1 at 0.9204 0.9124 0.8197; neighbours 1 Br at 1.86 Å, 2 Cd at 2.21–2.26 Å
Volume 123.3 Å³ per formula unit, formation energy -34 kcal/mol